Relaxed crystal structures (calculated, ±1.5 kcal/mol per atom)

Li9Co7O16
Space group R-3m (No. 166), 96 atoms in the conventional cell
Cell: a = 5.597 Å, c = 27.781 Å
Li ×6 at 0.0000 0.0000 0.7491
Li ×18 at 0.8376 0.6751 0.9177
Li ×3 at 0.3333 0.6667 0.6667
Co ×9 at 0.5000 0.5000 0.0000
Co ×9 at 0.6667 0.8333 0.8333
Co ×3 at 0.6667 0.3333 0.8333
O ×18 at 0.1578 0.3157 0.7037
O ×6 at 0.0000 0.0000 0.8702
O ×18 at 0.9996 0.4998 0.8699
O ×6 at 0.6667 0.3333 0.7034
Volume 251.2 Å³ per formula unit, formation energy −1290 kcal/mol

InH9N3Cl3
Space group P-1 (No. 2), 32 atoms in the conventional cell
Cell: a = 5.771 Å, b = 6.751 Å, c = 9.594 Å, α = 86.51 °, β = 86.03 °, γ = 86.26 °
In ×1 at 0.0000 0.5000 0.0000
In ×1 at 0.5000 0.0000 0.5000
H ×2 at 0.0820 0.1268 0.1301
H ×2 at 0.0834 0.5700 0.7136
H ×2 at 0.0910 0.8214 0.4592
H ×2 at 0.2433 0.1290 0.9828
H ×2 at 0.3330 0.2299 0.1178
H ×2 at 0.2545 0.8153 0.3121
H ×2 at 0.2162 0.3536 0.7553
H ×2 at 0.3078 0.6557 0.4413
H ×2 at 0.3400 0.5604 0.7797
N ×2 at 0.1891 0.2112 0.0658
N ×2 at 0.1850 0.4960 0.7849
N ×2 at 0.2581 0.8011 0.4185
Cl ×2 at 0.2650 0.3032 0.4096
Cl ×2 at 0.3037 0.7002 0.0859
Cl ×2 at 0.2581 0.0008 0.7295
Volume 185.7 Å³ per formula unit, formation energy −257 kcal/mol

Sm3Tm
Space group Pm-3m (No. 221), 4 atoms in the conventional cell
Cell: a = 5.008 Å
Sm ×3 at 0.0000 0.5000 0.5000
Tm ×1 at 0.0000 0.0000 0.0000
Volume 125.6 Å³ per formula unit, formation energy 2 kcal/mol
Same arrangement of atoms: Yb3Cu, MgIn3, Ag3Hg, Ni3Zn

Fe2Zr2F3
Space group P1 (No. 1), 14 atoms in the conventional cell
Cell: a = 3.113 Å, b = 7.522 Å, c = 8.422 Å, α = 89.84 °, β = 81.64 °, γ = 78.59 °
Zr ×1 at 0.7579 0.7410 0.1300
Zr ×1 at 0.5372 0.6698 0.6506
Zr ×1 at 0.3478 0.3640 0.3138
Zr ×1 at 0.8544 0.1011 0.6224
Fe ×1 at 0.0248 0.0504 0.2408
Fe ×1 at 0.5543 0.1070 0.0382
Fe ×1 at 0.5005 0.9673 0.4286
Fe ×1 at 0.1275 0.7393 0.3934
F ×1 at 0.3779 0.6736 0.9494
F ×1 at 0.7439 0.3760 0.5290
F ×1 at 0.9053 0.8561 0.7672
F ×1 at 0.0795 0.5032 0.7406
F ×1 at 0.8905 0.4464 0.1254
F ×1 at 0.2983 0.1571 0.8225
Volume 95.6 Å³ per formula unit, formation energy −287 kcal/mol

C11H23N3O8Si
Space group P-1 (No. 2), 92 atoms in the conventional cell
Cell: a = 9.602 Å, b = 9.756 Å, c = 11.317 Å, α = 96.24 °, β = 109.03 °, γ = 118.55 °
Si ×2 at 0.1793 0.8405 0.5471
H ×2 at 0.9297 0.7325 0.6070
H ×2 at 0.0941 0.9387 0.7066
H ×2 at 0.9507 0.8940 0.5429
H ×2 at 0.3973 0.8701 0.0288
H ×2 at 0.4152 0.4126 0.3813
H ×2 at 0.1532 0.5056 0.0748
H ×2 at 0.3062 0.5970 0.2430
H ×2 at 0.2792 0.2002 0.2945
H ×2 at 0.2361 0.6595 0.9391
H ×2 at 0.0455 0.8324 0.3128
H ×2 at 0.3691 0.7297 0.6235
H ×2 at 0.1463 0.5695 0.5358
H ×2 at 0.9292 0.6366 0.3306
H ×2 at 0.4057 0.1381 0.6721
H ×2 at 0.4999 0.0480 0.6119
H ×2 at 0.2446 0.0721 0.0506
H ×2 at 0.1267 0.2384 0.0646
H ×2 at 0.1742 0.9024 0.1123
H ×2 at 0.3545 0.5242 0.8493
H ×2 at 0.5863 0.7322 0.0549
H ×2 at 0.3991 0.3939 0.7678
H ×2 at 0.9760 0.1845 0.1365
H ×2 at 0.7890 0.7427 0.1147
C ×2 at 0.0936 0.6150 0.1948
C ×2 at 0.3221 0.8066 0.8320
C ×2 at 0.0181 0.1361 0.0740
C ×2 at 0.4187 0.2639 0.4917
C ×2 at 0.2361 0.6924 0.6080
C ×2 at 0.4213 0.4585 0.8635
C ×2 at 0.1328 0.9734 0.0601
C ×2 at 0.0600 0.7465 0.3619
C ×2 at 0.0251 0.8530 0.6068
C ×2 at 0.6465 0.6601 0.0634
C ×2 at 0.3813 0.0499 0.5879
N ×2 at 0.1960 0.5729 0.1682
N ×2 at 0.3780 0.2951 0.3777
N ×2 at 0.3096 0.7775 0.9419
O ×2 at 0.1650 0.7005 0.3230
O ×2 at 0.3486 0.1025 0.4726
O ×2 at 0.2171 0.6692 0.7274
O ×2 at 0.5102 0.3685 0.6016
O ×2 at 0.9514 0.5832 0.1144
O ×2 at 0.0786 0.0436 0.1386
O ×2 at 0.4153 0.9418 0.8228
O ×2 at 0.6064 0.5734 0.9352
Volume 417.2 Å³ per formula unit, formation energy −507 kcal/mol

Mn3O2F4
Space group Pnnm (No. 58), 18 atoms in the conventional cell
Cell: a = 4.743 Å, b = 14.123 Å, c = 3.101 Å
Mn ×4 at 0.4330 0.8426 0.5000
Mn ×2 at 0.5000 0.5000 0.5000
O ×4 at 0.7342 0.0967 0.0000
F ×4 at 0.7040 0.4356 0.0000
F ×4 at 0.6389 0.7731 0.0000
Volume 103.9 Å³ per formula unit, formation energy −518 kcal/mol

PaAu2Ga
Space group Fm-3m (No. 225), 16 atoms in the conventional cell
Cell: a = 6.826 Å
Pa ×4 at 0.5000 0.5000 0.5000
Ga ×4 at 0.5000 0.0000 0.5000
Au ×8 at 0.7500 0.7500 0.2500
Volume 79.5 Å³ per formula unit, formation energy −36 kcal/mol
Same arrangement of atoms: MgPmZn2, CeAu2Pb

Li2Ni5O9
Space group P1 (No. 1), 32 atoms in the conventional cell
Cell: a = 6.391 Å, b = 7.492 Å, c = 7.599 Å, α = 64.82 °, β = 87.02 °, γ = 65.64 °
Li ×1 at 0.4558 0.7050 0.9579
Li ×1 at 0.6770 0.8249 0.1764
Li ×1 at 0.0201 0.5221 0.5252
Li ×1 at 0.5439 0.2789 0.0473
Ni ×1 at 0.7792 0.8913 0.7789
Ni ×1 at 0.5494 0.7797 0.5573
Ni ×1 at 0.8880 0.4422 0.8910
Ni ×1 at 0.3323 0.6616 0.3376
Ni ×1 at 0.6664 0.3327 0.6658
Ni ×1 at 0.0101 1.0000 0.9995
Ni ×1 at 0.1050 0.5549 0.1113
Ni ×1 at 0.4502 0.2212 0.4330
Ni ×1 at 0.1071 0.0588 0.6058
Ni ×1 at 0.2154 0.1125 0.2213
O ×1 at 0.4482 0.9799 0.6630
O ×1 at 0.8529 0.6954 0.6635
O ×1 at 0.1110 0.8231 0.8716
O ×1 at 0.2385 0.8769 0.4594
O ×1 at 0.5869 0.5037 0.8039
O ×1 at 0.3166 0.9100 0.1137
O ×1 at 0.6361 0.5877 0.4407
O ×1 at 0.7894 0.6613 0.0110
O ×1 at 0.1905 0.3627 0.9952
O ×1 at 0.0284 0.7269 0.2447
O ×1 at 0.3646 0.4062 0.5582
O ×1 at 0.7013 0.0851 0.8973
O ×1 at 0.4161 0.4638 0.1985
O ×1 at 0.7716 0.1358 0.5542
O ×1 at 0.9140 0.1903 0.1136
O ×1 at 0.9738 0.2614 0.7334
O ×1 at 0.1222 0.2872 0.3505
O ×1 at 0.5192 0.0447 0.3005
Volume 148.3 Å³ per formula unit, formation energy −460 kcal/mol


Relaxed crystal structures (±1.2 kcal/mol per atom)

### DyScS3
Space group Pnma (No. 62), 20 atoms in the conventional cell
Cell: a = 6.981 Å, b = 9.430 Å, c = 6.339 Å
Dy ×4 at 0.6006 0.7500 0.5394; neighbours 8 S at 2.71–3.36 Å
Sc ×4 at 0.5000 0.0000 0.0000; neighbours 6 S at 2.52–2.55 Å
S ×8 at 0.3161 0.5699 0.6745; neighbours 2 Sc at 2.52–2.55 Å, 3 Dy at 2.75–3.36 Å
S ×4 at 0.4513 0.7500 0.1440; neighbours 2 Sc at 2.55 Å, 2 Dy at 2.71 Å
Volume 104.3 Å³ per formula unit, formation energy -268 kcal/mol

### CdRuO3
Space group Pm-3m (No. 221), 5 atoms in the conventional cell
Cell: a = 3.857 Å
Cd ×1 at 0.5000 0.5000 0.5000
Ru ×1 at 0.0000 0.0000 0.0000; neighbours 6 O at 1.93 Å
O ×3 at 0.0000 0.0000 0.5000; neighbours 2 Ru at 1.93 Å
Volume 57.4 Å³ per formula unit, formation energy -93 kcal/mol

### Mg64Si31Bi
Space group Pm-3m (No. 221), 96 atoms in the conventional cell
Cell: a = 12.670 Å
Mg ×24 at 0.3749 0.1245 0.8755; neighbours 4 Si at 2.74 Å, 6 Mg at 3.15–3.17 Å
Mg ×24 at 0.8767 0.3750 0.6250; neighbours 4 Si at 2.73–2.76 Å, 6 Mg at 3.09–3.17 Å
Mg ×8 at 0.8750 0.1250 0.8750; neighbours 4 Si at 2.74 Å, 6 Mg at 3.17 Å
Mg ×8 at 0.6330 0.6330 0.3670; neighbours 3 Si at 2.70 Å, 1 Bi at 2.92 Å, 6 Mg at 3.09–3.37 Å
Si ×1 at 0.0000 0.0000 0.0000; neighbours 8 Mg at 2.74 Å
Si ×3 at 0.0000 0.0000 0.5000; neighbours 8 Mg at 2.74 Å
Si ×3 at 0.0000 0.5000 0.5000; neighbours 8 Mg at 2.73 Å
Si ×12 at 0.0000 0.2500 0.7500; neighbours 8 Mg at 2.73 Å
Si ×12 at 0.2491 0.5000 0.7509; neighbours 8 Mg at 2.70–2.76 Å
Bi ×1 at 0.5000 0.5000 0.5000; neighbours 8 Mg at 2.92 Å
Volume 2034.0 Å³ per formula unit, formation energy -453 kcal/mol

### Li4Cu2Ni3Sb3O16
Space group P1 (No. 1), 28 atoms in the conventional cell
Cell: a = 5.886 Å, b = 5.888 Å, c = 9.532 Å, α = 89.33 °, β = 89.13 °, γ = 61.19 °
Li ×1 at 0.3501 0.3376 0.1260; neighbours 4 O at 1.88–2.16 Å
Li ×1 at 0.8363 0.0592 0.0280; neighbours 4 O at 1.80–2.30 Å
Li ×1 at 0.0055 0.0067 0.4957; neighbours 4 O at 1.76–1.95 Å
Li ×1 at 0.6369 0.6859 0.6071; neighbours 4 O at 1.94–2.04 Å
Cu ×1 at 0.3407 0.3275 0.5051; neighbours 6 O at 2.02–2.43 Å
Cu ×1 at 0.6994 0.6428 0.0110; neighbours 6 O at 1.93–2.35 Å
Ni ×1 at 0.6377 0.1746 0.7793; neighbours 6 O at 2.00–2.10 Å
Ni ×1 at 0.8696 0.8202 0.2852; neighbours 6 O at 1.88–1.94 Å
Ni ×1 at 0.8681 0.3273 0.2831; neighbours 6 O at 1.85–2.12 Å
Sb ×1 at 0.1458 0.6684 0.7857; neighbours 6 O at 1.95–2.01 Å
Sb ×1 at 0.1437 0.1724 0.7895; neighbours 6 O at 1.94–2.00 Å
Sb ×1 at 0.3745 0.8218 0.2814; neighbours 6 O at 1.98–2.02 Å
O ×1 at 0.1788 0.6788 0.3953; neighbours 1 Ni at 1.92 Å, 1 Li at 1.95 Å, 1 Sb at 2.02 Å, 1 Cu at 2.09 Å
O ×1 at 0.9882 0.4968 0.6760; neighbours 1 Li at 1.94 Å, 2 Sb at 1.98 Å, 1 Cu at 2.43 Å
O ×1 at 0.3058 0.3417 0.9017; neighbours 2 Sb at 2.00 Å, 1 Ni at 2.06 Å, 1 Li at 2.16 Å
O ×1 at 0.9815 0.0026 0.6798; neighbours 1 Li at 1.76 Å, 2 Sb at 1.99 Å, 1 Ni at 2.00 Å
O ×1 at 0.0420 0.9650 0.1796; neighbours 1 Li at 1.80 Å, 2 Ni at 1.88–2.12 Å, 1 Sb at 1.98 Å
O ×1 at 0.1881 0.1498 0.3896; neighbours 1 Li at 1.93 Å, 1 Ni at 1.95 Å, 1 Sb at 1.99 Å, 1 Cu at 2.02 Å
O ×1 at 0.4423 0.5027 0.6554; neighbours 1 Li at 1.96 Å, 1 Sb at 1.97 Å, 1 Cu at 2.03 Å, 1 Ni at 2.07 Å
O ×1 at 0.4380 0.0508 0.6580; neighbours 1 Li at 1.95 Å, 1 Sb at 1.96 Å, 1 Ni at 2.03 Å, 1 Cu at 2.04 Å
O ×1 at 0.3027 0.8405 0.8927; neighbours 2 Sb at 1.97 Å, 1 Cu at 2.35 Å
O ×1 at 0.7230 0.1451 0.3807; neighbours 1 Li at 1.83 Å, 2 Ni at 1.89–1.91 Å, 1 Cu at 2.29 Å
O ×1 at 0.5714 0.9540 0.1625; neighbours 1 Ni at 1.94 Å, 1 Sb at 2.01 Å, 2 Li at 2.02–2.30 Å, 1 Cu at 2.17 Å
O ×1 at 0.5597 0.5039 0.1644; neighbours 1 Li at 1.95 Å, 1 Ni at 1.97 Å, 1 Sb at 2.00 Å, 1 Cu at 2.02 Å
O ×1 at 0.6930 0.6789 0.3952; neighbours 2 Ni at 1.91–2.11 Å, 1 Sb at 1.98 Å, 1 Li at 2.04 Å
O ×1 at 0.8273 0.8316 0.8972; neighbours 1 Li at 1.86 Å, 1 Cu at 1.93 Å, 1 Sb at 1.95 Å, 1 Ni at 2.10 Å
O ×1 at 0.0008 0.5105 0.1835; neighbours 2 Ni at 1.85–1.88 Å, 1 Li at 1.88 Å, 1 Cu at 2.28 Å
O ×1 at 0.8294 0.3129 0.9037; neighbours 1 Li at 1.88 Å, 1 Sb at 1.94 Å, 1 Cu at 2.00 Å, 1 Ni at 2.07 Å
Volume 289.4 Å³ per formula unit, formation energy -971 kcal/mol